# Crystal structures (computed, ±1.2 kcal/mol per atom)

KMg14BO15
Space group P1 (No. 1), 31 atoms in the conventional cell
Cell: a = 4.367 Å, b = 8.120 Å, c = 8.773 Å, α = 89.97 °, β = 90.00 °, γ = 89.95 °
K ×1 at 0.0113 0.9664 0.9999; neighbours 10 O at 2.21–3.55 Å
Mg ×1 at 0.0006 0.0029 0.5002; neighbours 6 O at 2.01–2.19 Å
Mg ×1 at 0.0003 0.5001 0.4998; neighbours 5 O at 2.00–2.18 Å
Mg ×1 at 0.5184 0.7378 0.9991; neighbours 6 O at 2.00–2.49 Å
Mg ×1 at 0.5193 0.2574 0.9994; neighbours 6 O at 1.98–2.46 Å
Mg ×1 at 0.4994 0.7542 0.4996; neighbours 6 O at 2.00–2.27 Å
Mg ×1 at 0.5000 0.2503 0.4991; neighbours 6 O at 2.02–2.22 Å
Mg ×1 at 0.5020 0.0040 0.7494; neighbours 6 O at 2.03–2.20 Å
Mg ×1 at 0.5002 0.5008 0.7377; neighbours 4 O at 2.01–2.37 Å
Mg ×1 at 0.5022 0.0043 0.2497; neighbours 6 O at 2.03–2.20 Å
Mg ×1 at 0.5001 0.5010 0.2577; neighbours 6 O at 2.01–2.26 Å
Mg ×1 at 0.9993 0.7431 0.7352; neighbours 5 O at 2.07–2.38 Å
Mg ×1 at 0.9998 0.2557 0.7401; neighbours 5 O at 2.07–2.33 Å
Mg ×1 at 0.9994 0.7456 0.2657; neighbours 6 O at 1.98–2.49 Å
Mg ×1 at 0.9999 0.2558 0.2601; neighbours 6 O at 2.00–2.40 Å
B ×1 at 0.0895 0.4958 0.9974; neighbours 3 O at 1.40–1.42 Å
O ×1 at 0.0000 0.0011 0.7288; neighbours 5 Mg at 2.01–2.20 Å, 1 K at 2.40 Å
O ×1 at 0.0002 0.0016 0.2710; neighbours 5 Mg at 2.01–2.20 Å, 1 K at 2.40 Å
O ×1 at 0.0000 0.5016 0.2716; neighbours 5 Mg at 1.98–2.19 Å
O ×1 at 0.4983 0.7511 0.7584; neighbours 6 Mg at 2.04–2.27 Å, 2 K at 3.47–3.55 Å
O ×1 at 0.4998 0.2540 0.7518; neighbours 6 Mg at 2.01–2.22 Å
O ×1 at 0.4987 0.7515 0.2406; neighbours 6 Mg at 2.04–2.27 Å, 2 K at 3.47–3.54 Å
O ×1 at 0.5000 0.2539 0.2475; neighbours 6 Mg at 2.01–2.21 Å
O ×1 at 0.5107 0.0135 0.9996; neighbours 4 Mg at 1.98–2.24 Å, 2 K at 2.21 Å
O ×1 at 0.4100 0.4981 0.0036; neighbours 1 B at 1.40 Å, 4 Mg at 2.00–2.37 Å
O ×1 at 0.5003 0.0010 0.4997; neighbours 6 Mg at 2.00–2.19 Å
O ×1 at 0.5004 0.5037 0.4972; neighbours 6 Mg at 2.03–2.18 Å
O ×1 at 0.9675 0.6579 0.9946; neighbours 1 B at 1.42 Å, 4 Mg at 2.07–2.49 Å, 1 K at 2.51 Å
O ×1 at 0.9727 0.3324 0.9961; neighbours 1 B at 1.42 Å, 4 Mg at 2.07–2.46 Å, 1 K at 2.98 Å
O ×1 at 0.9996 0.7514 0.4995; neighbours 6 Mg at 2.04–2.18 Å
O ×1 at 0.0001 0.2520 0.4998; neighbours 6 Mg at 2.01–2.18 Å
Volume 311.1 Å³ per formula unit, formation energy -1955 kcal/mol

---

Mn3NiP2
Space group Pmc2_1 (No. 26), 12 atoms in the conventional cell
Cell: a = 3.437 Å, b = 6.893 Å, c = 6.033 Å
Mn ×2 at 0.0000 0.8132 0.6381; neighbours 4 P at 2.24–2.29 Å, 2 Ni at 2.59 Å, 8 Mn at 2.73–3.44 Å
Mn ×2 at 0.5000 0.0851 0.4700; neighbours 5 P at 2.46–2.53 Å, 10 Mn at 2.73–3.44 Å, 2 Ni at 2.82–2.87 Å
Mn ×2 at 0.0000 0.4164 0.5338; neighbours 5 P at 2.49–2.54 Å, 4 Ni at 2.67–2.73 Å, 8 Mn at 2.81–3.44 Å
Ni ×2 at 0.5000 0.6814 0.3543; neighbours 4 P at 2.21–2.35 Å, 8 Mn at 2.59–2.87 Å
P ×2 at 0.5000 0.6221 0.7375; neighbours 2 Ni at 2.21–2.35 Å, 7 Mn at 2.25–2.54 Å
P ×2 at 0.0000 0.8820 0.2663; neighbours 7 Mn at 2.24–2.53 Å, 2 Ni at 2.27 Å
Volume 71.5 Å³ per formula unit, formation energy -81 kcal/mol


# Crystal structure

### DyPdGa
Space group Pnma (No. 62), 12 atoms in the conventional cell
Cell: a = 6.858 Å, b = 4.412 Å, c = 7.564 Å
Dy ×4 at 0.4828 0.2500 0.6979; neighbours 6 Pd at 2.88–3.43 Å, 6 Ga at 3.06–3.19 Å, 6 Dy at 3.52–4.41 Å
Ga ×4 at 0.8258 0.2500 0.4240; neighbours 4 Pd at 2.58–2.69 Å, 6 Dy at 3.06–3.19 Å
Pd ×4 at 0.7819 0.7500 0.5973; neighbours 4 Ga at 2.58–2.69 Å, 6 Dy at 2.88–3.43 Å
Volume 57.2 Å³ per formula unit, formation energy -67 kcal/mol